Crystal structures (computed, machine-learned potential, ±0.03 eV per atom)

### Li6Ni11O22
Space group P1 (No. 1), 39 atoms in the conventional cell
Cell: a = 7.384 Å, b = 7.570 Å, c = 7.574 Å, α = 85.36 °, β = 65.80 °, γ = 69.63 °
Li ×1 at 0.1772 0.5447 0.4572; neighbours 6 O at 2.01–2.17 Å
Li ×1 at 0.3694 0.1114 0.8900; neighbours 6 O at 1.99–2.18 Å
Li ×1 at 0.5524 0.6288 0.3632; neighbours 6 O at 2.01–2.23 Å
Li ×1 at 0.6314 0.9082 0.0937; neighbours 6 O at 1.99–2.24 Å
Li ×1 at 0.8153 0.4305 0.5698; neighbours 6 O at 1.97–2.22 Å
Li ×1 at 0.0034 0.9998 0.0059; neighbours 6 O at 2.04–2.18 Å
Ni ×1 at 0.2252 0.1822 0.3174; neighbours 6 O at 1.85–1.90 Å
Ni ×1 at 0.3123 0.4610 0.0498; neighbours 6 O at 1.84–2.03 Å
Ni ×1 at 0.0490 0.6346 0.8616; neighbours 6 O at 1.86–2.07 Å
Ni ×1 at 0.4996 0.0016 0.4995; neighbours 6 O at 1.84–2.07 Å
Ni ×1 at 0.1388 0.9121 0.5908; neighbours 6 O at 1.85–1.89 Å
Ni ×1 at 0.5877 0.2720 0.2253; neighbours 6 O at 1.85–1.88 Å
Ni ×1 at 0.4135 0.7291 0.7703; neighbours 6 O at 1.85–1.88 Å
Ni ×1 at 0.8662 0.0827 0.4052; neighbours 6 O at 1.98–2.04 Å
Ni ×1 at 0.9480 0.3671 0.1418; neighbours 6 O at 1.86–1.90 Å
Ni ×1 at 0.6804 0.5440 0.9552; neighbours 6 O at 1.85–2.05 Å
Ni ×1 at 0.7751 0.8161 0.6813; neighbours 6 O at 1.85–1.90 Å
O ×1 at 0.1048 0.1206 0.1657; neighbours 3 Ni at 1.86–2.03 Å, 2 Li at 2.06–2.18 Å
O ×1 at 0.0727 0.4285 0.2920; neighbours 3 Ni at 1.85–2.03 Å, 2 Li at 2.09–2.18 Å
O ×1 at 0.1771 0.7185 0.9872; neighbours 3 Ni at 1.86–1.98 Å, 1 Li at 2.05 Å
O ×1 at 0.0160 0.8219 0.4650; neighbours 3 Ni at 1.85–2.02 Å, 1 Li at 2.01 Å
O ×1 at 0.4551 0.1968 0.0945; neighbours 3 Ni at 1.87–1.99 Å, 2 Li at 2.11 Å
O ×1 at 0.3490 0.2692 0.4442; neighbours 3 Ni at 1.85–2.05 Å, 1 Li at 2.01 Å
O ×1 at 0.1803 0.3888 0.9231; neighbours 3 Ni at 1.84–1.90 Å, 1 Li at 2.04 Å
O ×1 at 0.4481 0.5208 0.1842; neighbours 3 Ni at 1.86–1.92 Å, 2 Li at 2.14–2.17 Å
O ×1 at 0.2966 0.6657 0.6169; neighbours 3 Ni at 1.87–2.07 Å, 2 Li at 2.02–2.17 Å
O ×1 at 0.7186 0.0225 0.2599; neighbours 3 Ni at 1.85–2.00 Å, 2 Li at 1.99–2.15 Å
O ×1 at 0.3672 0.9330 0.3650; neighbours 3 Ni at 1.88–1.90 Å, 2 Li at 2.14–2.23 Å
O ×1 at 0.6263 0.0580 0.6410; neighbours 3 Ni at 1.84–1.99 Å, 1 Li at 1.99 Å
O ×1 at 0.2711 0.9775 0.7304; neighbours 3 Ni at 1.88–1.92 Å, 2 Li at 2.11–2.18 Å
O ×1 at 0.7146 0.3523 0.3572; neighbours 3 Ni at 1.86–2.04 Å, 2 Li at 2.01–2.22 Å
O ×1 at 0.5551 0.4853 0.8115; neighbours 3 Ni at 1.85–2.01 Å, 1 Li at 1.97 Å
O ×1 at 0.7925 0.6143 0.1051; neighbours 3 Ni at 1.85–2.07 Å, 2 Li at 2.01–2.14 Å
O ×1 at 0.6523 0.7296 0.5516; neighbours 3 Ni at 1.86–2.07 Å, 2 Li at 2.14–2.19 Å
O ×1 at 0.5370 0.8155 0.9029; neighbours 3 Ni at 1.87–2.05 Å, 2 Li at 2.10–2.17 Å
O ×1 at 0.0058 0.1601 0.5436; neighbours 3 Ni at 1.86–1.98 Å, 1 Li at 2.01 Å
O ×1 at 0.8300 0.2776 0.0099; neighbours 3 Ni at 1.86–2.04 Å, 1 Li at 2.04 Å
O ×1 at 0.9146 0.5682 0.7268; neighbours 3 Ni at 1.88–1.93 Å, 2 Li at 2.12 Å
O ×1 at 0.9113 0.8867 0.8150; neighbours 3 Ni at 1.89–1.91 Å, 2 Li at 2.17–2.24 Å
Volume 361.1 Å³ per formula unit, formation energy -50.08 eV per formula unit

### LiNiO2
Space group Cm (No. 8), 8 atoms in the conventional cell
Cell: a = 10.215 Å, b = 3.195 Å, c = 2.682 Å, β = 104.20 °
Li ×2 at 0.7725 0.0000 0.2721; neighbours 4 O at 1.94 Å
Ni ×2 at 0.5072 0.0000 0.0052; neighbours 4 O at 1.77–1.85 Å
O ×2 at 0.8836 0.5000 0.3772; neighbours 2 Ni at 1.79–1.84 Å, 2 Li at 1.94 Å
O ×2 at 0.6297 0.0000 0.6384; neighbours 2 Ni at 1.77–1.85 Å, 2 Li at 1.95 Å
Volume 42.4 Å³ per formula unit, formation energy -5.55 eV per formula unit

### LiNiO2
Space group I4_1/amd (No. 141), 16 atoms in the conventional cell, origin choice 2
Cell: a = 3.963 Å, c = 8.179 Å
Li ×4 at 0.0000 0.7500 0.1250; neighbours 6 O at 1.99–2.21 Å
Ni ×4 at 0.0000 0.2500 0.3750; neighbours 6 O at 1.88–1.99 Å
O ×8 at 0.0000 0.2500 0.1447; neighbours 3 Ni at 1.88–1.99 Å, 3 Li at 1.99–2.21 Å
Volume 32.1 Å³ per formula unit, formation energy -6.11 eV per formula unit
Same arrangement of atoms: NaCeS2, NaYbO2, LiSmS2, CeSmO2

### LiNi2O4
Space group P2/m (No. 10), 7 atoms in the conventional cell
Cell: a = 4.958 Å, b = 2.777 Å, c = 5.034 Å, β = 109.53 °
Li ×1 at 0.5000 0.5000 0.0000; neighbours 6 O at 2.02–2.14 Å
Ni ×1 at 0.5000 0.0000 0.5000; neighbours 6 O at 1.86 Å
Ni ×1 at 0.0000 0.5000 0.5000; neighbours 6 O at 1.89–2.08 Å
O ×2 at 0.2436 0.0000 0.6980; neighbours 3 Ni at 1.86–1.89 Å, 2 Li at 2.14 Å
O ×2 at 0.7105 0.5000 0.7194; neighbours 3 Ni at 1.86–2.08 Å, 1 Li at 2.02 Å
Volume 65.3 Å³ per formula unit, formation energy -8.80 eV per formula unit

### Li3Ni7O12
Space group P1 (No. 1), 66 atoms in the conventional cell
Cell: a = 4.882 Å, b = 4.894 Å, c = 28.254 Å, α = 90.09 °, β = 90.21 °, γ = 119.64 °
Li: neighbours 6 O at 1.95–2.21 Å
Ni: neighbours 6 O at 1.84–2.13 Å
O: neighbours 3 to 4 Ni at 1.84–2.13 Å, 1 to 2 Li at 1.95–2.21 Å
Volume 195.6 Å³ per formula unit, formation energy -28.24 eV per formula unit

### LiNi2P3O10
Space group P2_1/m (No. 11), 32 atoms in the conventional cell
Cell: a = 4.558 Å, b = 8.321 Å, c = 8.881 Å, β = 97.98 °
Li ×2 at 0.0000 0.5000 0.5000; neighbours 4 O at 1.97–2.08 Å
Ni ×4 at 0.0360 0.5691 0.8365; neighbours 6 O at 2.03–2.12 Å
P ×2 at 0.3978 0.2500 0.9654; neighbours 4 O at 1.52–1.59 Å
P ×2 at 0.6669 0.2500 0.6786; neighbours 4 O at 1.49–1.59 Å
P ×2 at 0.5364 0.2500 0.3540; neighbours 4 O at 1.51–1.62 Å
O ×2 at 0.7071 0.2500 0.0544; neighbours 1 P at 1.52 Å, 2 Ni at 2.06 Å
O ×4 at 0.7719 0.5966 0.0129; neighbours 1 P at 1.52 Å, 2 Ni at 2.03–2.12 Å
O ×4 at 0.1595 0.5975 0.3121; neighbours 1 P at 1.49 Å, 1 Ni at 2.03 Å, 1 Li at 2.08 Å
O ×4 at 0.2882 0.9020 0.6602; neighbours 1 P at 1.51 Å, 1 Li at 1.97 Å, 1 Ni at 2.08 Å
O ×2 at 0.7685 0.7500 0.7404; neighbours 1 P at 1.52 Å, 2 Ni at 2.05 Å
O ×2 at 0.5698 0.7500 0.2105; neighbours 2 P at 1.56–1.59 Å
O ×2 at 0.5545 0.7500 0.4760; neighbours 2 P at 1.59–1.62 Å
Volume 166.8 Å³ per formula unit, formation energy -36.63 eV per formula unit

### Li4Ni5P6O22
Space group P2_1/c (No. 14), 74 atoms in the conventional cell
Cell: a = 12.370 Å, b = 6.413 Å, c = 10.312 Å, β = 103.95 °
Li ×4 at 0.3157 0.3761 0.9456; neighbours 4 O at 1.98–2.25 Å
Li ×4 at 0.1613 0.9686 0.6192; neighbours 4 O at 2.07–2.21 Å
Ni ×4 at 0.3668 0.7559 0.2156; neighbours 6 O at 2.01–2.13 Å
Ni ×4 at 0.8350 0.4820 0.3021; neighbours 6 O at 2.03–2.17 Å
Ni ×2 at 0.5000 0.5000 0.5000; neighbours 6 O at 1.95–2.13 Å
P ×4 at 0.0795 0.2285 0.9207; neighbours 4 O at 1.50–1.61 Å
P ×4 at 0.5871 0.7392 0.7756; neighbours 4 O at 1.53–1.55 Å
P ×4 at 0.7628 0.0959 0.0712; neighbours 4 O at 1.50–1.59 Å
O ×4 at 0.1466 0.1015 0.3735; neighbours 1 P at 1.52 Å, 1 Ni at 2.03 Å, 1 Li at 2.05 Å
O ×4 at 0.5053 0.7186 0.3651; neighbours 1 P at 1.55 Å, 2 Ni at 1.99–2.02 Å
O ×4 at 0.1196 0.4894 0.3698; neighbours 2 P at 1.59–1.61 Å
O ×4 at 0.3392 0.0542 0.6649; neighbours 1 P at 1.53 Å, 1 Ni at 2.06 Å, 2 Li at 2.21–2.25 Å
O ×4 at 0.4990 0.2046 0.8592; neighbours 1 P at 1.55 Å, 2 Ni at 1.95–2.01 Å
O ×4 at 0.6613 0.5773 0.2538; neighbours 1 P at 1.54 Å, 2 Ni at 2.13–2.17 Å, 1 Li at 2.16 Å
O ×4 at 0.7706 0.2023 0.9414; neighbours 1 P at 1.53 Å, 2 Ni at 2.06–2.16 Å, 1 Li at 2.07 Å
O ×4 at 0.9567 0.2363 0.8590; neighbours 1 P at 1.50 Å, 1 Ni at 2.04 Å, 1 Li at 2.14 Å
O ×4 at 0.6739 0.9314 0.0487; neighbours 1 P at 1.50 Å, 1 Li at 1.98 Å, 1 Ni at 2.13 Å
O ×4 at 0.1113 0.2741 0.5731; neighbours 1 P at 1.53 Å, 1 Ni at 2.03 Å, 1 Li at 2.07 Å
O ×4 at 0.7505 0.2498 0.1781; neighbours 1 P at 1.51 Å, 2 Ni at 2.02–2.07 Å
Volume 397.0 Å³ per formula unit, formation energy -83.92 eV per formula unit

### Li2NiP5O15
Space group P2_1/m (No. 11), 46 atoms in the conventional cell
Cell: a = 5.014 Å, b = 13.453 Å, c = 8.018 Å, β = 99.67 °
Li ×4 at 0.7990 0.8606 0.3425; neighbours 4 O at 1.90–2.24 Å
Ni ×2 at 0.5000 0.0000 0.0000; neighbours 6 O at 1.84–2.13 Å
P ×4 at 0.0153 0.6402 0.9852; neighbours 4 O at 1.49–1.58 Å
P ×4 at 0.3562 0.0843 0.3264; neighbours 4 O at 1.46–1.60 Å
P ×2 at 0.3476 0.7500 0.4933; neighbours 4 O at 1.47–1.61 Å
O ×4 at 0.8552 0.8505 0.8004; neighbours 2 P at 1.57–1.60 Å
O ×2 at 0.4563 0.2500 0.6256; neighbours 1 P at 1.48 Å, 2 Li at 2.01 Å
O ×2 at 0.9432 0.2500 0.5778; neighbours 1 P at 1.47 Å, 2 Li at 2.00 Å
O ×4 at 0.4524 0.0018 0.2229; neighbours 1 P at 1.51 Å, 1 Ni at 1.84 Å
O ×4 at 0.5987 0.3406 0.3751; neighbours 2 P at 1.58–1.61 Å
O ×2 at 0.0036 0.7500 0.0520; neighbours 2 P at 1.58 Å
O ×4 at 0.6918 0.1198 0.0209; neighbours 1 P at 1.50 Å, 1 Ni at 1.87 Å
O ×4 at 0.7668 0.9451 0.5286; neighbours 1 P at 1.46 Å, 1 Li at 1.90 Å
O ×4 at 0.8658 0.5778 0.0929; neighbours 1 P at 1.49 Å, 1 Ni at 2.13 Å, 1 Li at 2.24 Å
Volume 266.6 Å³ per formula unit, formation energy -52.89 eV per formula unit